## Crystal structures of YNbO4 (calculated, machine-learned potential, ±4 kJ/mol)

1) C2/c, 72.5 Å³ per formula unit, relative energy 0.0 kJ/mol
   Y: 8 O at 2.30–2.41 Å
   Nb: 6 O at 1.85–2.37 Å
   O: 2 Nb at 1.93–2.37 Å, 2 Y at 2.32–2.41 Å
   O: 1 Nb at 1.85 Å, 2 Y at 2.30–2.36 Å

2) I4_1/a, 72.9 Å³ per formula unit, relative energy 5.5 kJ/mol
   Y: 8 O at 2.33–2.36 Å
   Nb: 8 O at 1.87–2.73 Å
   O: 2 Nb at 1.87–2.73 Å, 2 Y at 2.33–2.36 Å

---

## Crystal structures of YNiP (±0.5 kcal/mol)

A) P6_3/mmc, 50.0 Å³ per formula unit, relative energy 0.0 kcal/mol
   Y: 6 P at 2.92 Å, 6 Ni at 2.99 Å, 8 Y at 3.81–3.89 Å
   Y: 6 Ni at 2.91 Å, 6 P at 2.97 Å, 8 Y at 3.81–3.89 Å
   Ni: 3 P at 2.25 Å, 6 Y at 2.91–2.99 Å
   P: 3 Ni at 2.25 Å, 6 Y at 2.92–2.97 Å

B) F-43m, 51.8 Å³ per formula unit, relative energy 21.3 kcal/mol
   Y: 4 Ni at 2.56 Å, 6 P at 2.96 Å, 12 Y at 4.19 Å
   Ni: 4 Y at 2.56 Å, 4 P at 2.56 Å
   P: 4 Ni at 2.56 Å, 6 Y at 2.96 Å

C) P2_1, 51.1 Å³ per formula unit, relative energy 12.5 kcal/mol
   Y: 5 P at 2.70–2.96 Å, 6 Ni at 2.87–3.55 Å, 8 Y at 3.46–4.63 Å
   Y: 6 Ni at 2.75–3.75 Å, 6 P at 2.86–3.22 Å, 8 Y at 3.46–4.63 Å
   Ni: 3 P at 2.28–2.37 Å, 1 Ni at 2.69 Å, 6 Y at 2.82–3.75 Å
   Ni: 3 P at 2.18–2.34 Å, 1 Ni at 2.69 Å, 6 Y at 2.75–3.55 Å
   P: 3 Ni at 2.28–2.34 Å, 6 Y at 2.88–3.22 Å
   P: 3 Ni at 2.18–2.37 Å, 5 Y at 2.70–3.15 Å

---

## Crystal structures of YNp3 (±3 kJ/mol)

A) Pm-3m, 104.7 Å³ per formula unit, energy above the lowest 0.0 kJ/mol; a = 4.713 Å
   Y (0.000, 0.000, 0.000): 12 Np at 3.33 Å, 6 Y at 4.71 Å
   Np (0.000, 0.500, 0.500): 14 Np at 3.33–4.71 Å, 4 Y at 3.33 Å
B) I4/mmm, 104.2 Å³ per formula unit, energy above the lowest 0.5 kJ/mol; a = 4.694 Å, c = 9.462 Å
   Y (0.000, 0.000, 0.000): 14 Np at 3.32–4.73 Å, 4 Y at 4.69 Å
   Np (0.000, 0.500, 0.250): 14 Np at 3.32–4.73 Å, 4 Y at 3.33 Å
   Np (0.000, 0.000, 0.500): 6 Y at 3.32–4.73 Å, 12 Np at 3.33–4.69 Å

---

## Crystal structures of YO2 (±7 meV/atom)

1) I4/mmm, 38.1 Å³ per formula unit, relative energy 0 meV/atom; a = 4.069 Å, c = 4.604 Å
   Y (0.500, 0.500, 0.500): 8 O at 2.34 Å
   O (0.000, 0.500, 0.250): 4 Y at 2.34 Å

2) P2_1/m, 41.7 Å³ per formula unit, relative energy 202 meV/atom; a = 4.365 Å, b = 4.228 Å, c = 4.805 Å, β = 109.8 °
   Y (0.155, 0.750, 0.325): 8 O at 2.26–2.55 Å
   O (0.706, 0.750, 0.476): 4 Y at 2.26–2.32 Å
   O (0.135, 0.750, 0.849): 4 Y at 2.26–2.55 Å

3) P2_1/m, 44.4 Å³ per formula unit, relative energy 154 meV/atom; a = 4.189 Å, b = 3.598 Å, c = 6.184 Å, β = 107.6 °
   Y (0.830, 0.750, 0.182): 7 O at 2.23–2.45 Å
   O (0.182, 0.750, 0.551): 3 Y at 2.31–2.45 Å
   O (0.268, 0.750, 0.048): 4 Y at 2.23–2.25 Å